Crystal structures (calculated, from a machine-learned potential, ±0.05 eV/atom)

Na6Sc5Ta3Si6S6O48
Space group P1 (No. 1), 222 atoms in the conventional cell
Cell: a = 8.800 Å, b = 15.248 Å, c = 22.416 Å, α = 89.62 °, β = 89.53 °, γ = 89.87 °
Na: neighbours 5 to 8 O at 2.24–3.04 Å
Sc: neighbours 6 O at 1.91–2.32 Å
Ta: neighbours 6 O at 1.82–2.26 Å
Si: neighbours 4 O at 1.56–1.72 Å
S: neighbours 4 O at 1.43–1.52 Å
O: neighbours 0 to 1 Si at 1.56–1.72 Å, 0 to 1 Sc at 1.91–2.32 Å, 0 to 3 Na at 2.24–3.04 Å, 0 to 1 S at 1.43–1.52 Å, 0 to 1 Ta at 1.82–2.26 Å
Volume 1002.6 Å³ per formula unit, formation energy −2.671 eV/atom

KMg6B
Space group Amm2 (No. 38), 16 atoms in the conventional cell
Cell: a = 3.137 Å, b = 6.409 Å, c = 19.596 Å
K ×2 at 0.5000 0.5000 0.2818
Mg ×4 at 0.5000 0.2595 0.0981
Mg ×2 at 0.5000 0.0000 0.3458
Mg ×4 at 0.0000 0.7514 0.4586
Mg ×2 at 0.0000 0.0000 0.2086
B ×2 at 0.0000 0.5000 0.0507
Volume 197.0 Å³ per formula unit, formation energy 0.294 eV/atom

CdH9C4N6O9
Space group P2_1/c (No. 14), 116 atoms in the conventional cell
Cell: a = 10.704 Å, b = 9.338 Å, c = 11.162 Å, β = 108.87 °
Cd ×4 at 0.2239 0.8459 0.6766
H ×4 at 0.1115 0.1226 0.9990
H ×4 at 0.9012 0.1647 0.0438
H ×4 at 0.9931 0.3076 0.0496
H ×4 at 0.5969 0.6065 0.0208
H ×4 at 0.7077 0.3817 0.0545
H ×4 at 0.8111 0.5117 0.0585
H ×4 at 0.3624 0.0203 0.9304
H ×4 at 0.4571 0.1210 0.0535
H ×4 at 0.4233 0.9489 0.0783
C ×4 at 0.0813 0.0382 0.7735
C ×4 at 0.9859 0.1326 0.8157
C ×4 at 0.4496 0.6671 0.7930
C ×4 at 0.5721 0.5711 0.8322
N ×4 at 0.4414 0.0203 0.0131
N ×4 at 0.0197 0.1500 0.9400
N ×4 at 0.9379 0.2308 0.9904
N ×4 at 0.6255 0.5509 0.9553
N ×4 at 0.7326 0.4568 0.9999
N ×4 at 0.2752 0.3477 0.7317
O ×4 at 0.1750 0.9805 0.8581
O ×4 at 0.0567 0.0218 0.6570
O ×4 at 0.8853 0.1825 0.7373
O ×4 at 0.3809 0.6649 0.6783
O ×4 at 0.4243 0.7382 0.8774
O ×4 at 0.6123 0.5153 0.7507
O ×4 at 0.3864 0.3479 0.8159
O ×4 at 0.1718 0.3478 0.7597
O ×4 at 0.2708 0.3465 0.6177
Volume 263.9 Å³ per formula unit, formation energy −0.590 eV/atom